## Crystal structures (computed, from a machine-learned potential, ±1.2 kcal/mol per atom)

### CuH5IO7
Space group P2_12_12_1 (No. 19), 56 atoms in the conventional cell
Cell: a = 5.276 Å, b = 6.213 Å, c = 15.716 Å
Cu ×4 at 0.6551 0.3636 0.4371
H ×4 at 0.4280 0.9230 0.2670
H ×4 at 0.8939 0.9323 0.3355
H ×4 at 0.9677 0.5399 0.3303
H ×4 at 0.5213 0.7809 0.4139
H ×4 at 0.4455 0.7135 0.5038
I ×4 at 0.2097 0.2045 0.3462
O ×4 at 0.1038 0.2246 0.2375
O ×4 at 0.4864 0.3795 0.3286
O ×4 at 0.3301 0.1970 0.4583
O ×4 at 0.3901 0.9457 0.3287
O ×4 at 0.9285 0.0360 0.3821
O ×4 at 0.9995 0.4459 0.3811
O ×4 at 0.5833 0.7014 0.4631
Volume 128.8 Å³ per formula unit, formation energy −251 kcal/mol

### Fe4OF7
Space group P1 (No. 1), 24 atoms in the conventional cell
Cell: a = 5.677 Å, b = 5.697 Å, c = 9.172 Å, α = 88.36 °, β = 87.99 °, γ = 71.38 °
Fe ×1 at 0.1335 0.1335 0.3736
Fe ×1 at 0.3690 0.3903 0.1124
Fe ×1 at 0.5198 0.5213 0.4994
Fe ×1 at 0.2412 0.2538 0.7466
Fe ×1 at 0.7513 0.7603 0.2629
Fe ×1 at 0.6089 0.6305 0.8846
Fe ×1 at 0.8618 0.8685 0.6194
Fe ×1 at 0.0181 0.9692 0.0006
O ×1 at 0.7155 0.7188 0.4742
O ×1 at 0.3068 0.6739 0.0033
F ×1 at 0.0669 0.4504 0.2398
F ×1 at 0.2037 0.8013 0.4988
F ×1 at 0.4465 0.0739 0.2360
F ×1 at 0.0178 0.0222 0.7701
F ×1 at 0.2886 0.2950 0.5169
F ×1 at 0.5185 0.5097 0.2798
F ×1 at 0.7753 0.7654 0.0422
F ×1 at 0.4753 0.4787 0.7113
F ×1 at 0.2240 0.2173 0.9746
F ×1 at 0.9795 0.9811 0.2308
F ×1 at 0.5405 0.9564 0.7544
F ×1 at 0.8005 0.2064 0.4999
F ×1 at 0.9354 0.5484 0.7607
F ×1 at 0.7015 0.2737 0.0078
Volume 140.4 Å³ per formula unit, formation energy −648 kcal/mol

### ZnH7C3NO6
Space group P6_3 (No. 173), 108 atoms in the conventional cell
Cell: a = 12.510 Å, c = 8.230 Å
Zn ×6 at 0.3355 0.3311 0.5864
H ×6 at 0.2728 0.1449 0.3146
H ×6 at 0.5083 0.4517 0.2987
H ×6 at 0.1769 0.3907 0.3744
H ×6 at 0.5784 0.3071 0.5021
H ×2 at 0.3333 0.6667 0.1648
H ×6 at 0.3579 0.6032 0.5007
H ×2 at 0.3333 0.6667 0.6634
H ×6 at 0.0265 0.0884 0.1731
H ×2 at 0.0000 0.0000 0.0106
C ×6 at 0.3727 0.1857 0.3275
C ×6 at 0.4720 0.5138 0.3210
C ×6 at 0.1412 0.2922 0.3538
N ×2 at 0.3333 0.6667 0.0416
N ×2 at 0.3333 0.6667 0.5402
N ×2 at 0.0000 0.0000 0.1338
O ×6 at 0.4243 0.2627 0.4409
O ×6 at 0.4293 0.1544 0.2306
O ×6 at 0.3997 0.4896 0.4399
O ×6 at 0.5046 0.6045 0.2287
O ×6 at 0.1734 0.2348 0.4479
O ×6 at 0.0694 0.2434 0.2347
Volume 185.9 Å³ per formula unit, formation energy −401 kcal/mol

### Sc2H3P3O9
Space group P6_3/m (No. 176), 34 atoms in the conventional cell
Cell: a = 8.270 Å, c = 7.686 Å
Sc ×4 at 0.6667 0.3333 0.9538
P ×6 at 0.9576 0.3082 0.2500
H ×6 at 0.0102 0.1728 0.2500
O ×12 at 0.1523 0.7174 0.9149
O ×6 at 0.4983 0.3592 0.7500
Volume 227.6 Å³ per formula unit, formation energy −990 kcal/mol

### Na12Ca2Ta10Si15S3O72
Space group P1 (No. 1), 114 atoms in the conventional cell
Cell: a = 8.849 Å, b = 8.879 Å, c = 22.399 Å, α = 89.80 °, β = 89.42 °, γ = 60.14 °
Na: neighbours 6 to 8 O at 2.21–3.05 Å
Ca: neighbours 6 O at 2.21–2.65 Å
Ta: neighbours 6 O at 1.85–2.25 Å
Si: neighbours 4 O at 1.56–1.68 Å
S: neighbours 4 O at 1.43–1.49 Å
O: neighbours 0 to 1 Si at 1.56–1.68 Å, 0 to 1 Ta at 1.85–2.25 Å, 0 to 3 Na at 2.21–3.05 Å, 0 to 1 S at 1.43–1.49 Å, 0 to 1 Ca at 2.21–2.65 Å
Volume 1526.1 Å³ per formula unit, formation energy −7471 kcal/mol

### BiCNO
Space group P4/nmm (No. 129), 8 atoms in the conventional cell, origin choice 2
Cell: a = 3.866 Å, c = 7.598 Å
Bi ×2 at 0.7500 0.7500 0.8372
C ×2 at 0.2500 0.2500 0.5533
N ×2 at 0.7500 0.7500 0.2909
O ×2 at 0.7500 0.2500 0.0000
Volume 56.8 Å³ per formula unit, formation energy −8 kcal/mol